# Polymorphs of Rb3TlF6 (calculated, machine-learned potential, ±6 kJ/mol)

1) I4/mmm, 220.3 Å³ per formula unit, energy above the lowest 46.4 kJ/mol; a = 6.759 Å, c = 9.644 Å
   Rb (0.000, 0.500, 0.750): 8 F at 2.73–3.38 Å
   Rb (0.000, 0.000, 0.500): 10 F at 2.60–3.61 Å
   Tl (0.000, 0.000, 0.000): 6 F at 2.10–2.22 Å
   F (0.689, 0.000, 0.000): 1 Tl at 2.10 Å, 4 Rb at 2.73–3.61 Å
   F (0.500, 0.500, 0.731): 1 Tl at 2.22 Å, 5 Rb at 2.60–3.38 Å

2) Fm-3m, 209.3 Å³ per formula unit, energy above the lowest 0.0 kJ/mol; a = 9.425 Å
   Rb (0.250, 0.750, 0.250): 12 F at 3.34 Å
   Rb (0.000, 0.000, 0.500): 6 F at 2.58 Å
   Tl (0.500, 0.500, 0.000): 6 F at 2.13 Å
   F (0.226, 0.000, 0.000): 1 Tl at 2.13 Å, 5 Rb at 2.58–3.34 Å